# Crystal structures (calculated, from a machine-learned potential, ±0.05 eV per atom)

Cr3H40C16P2O10
Space group P2_1/c (No. 14), 284 atoms in the conventional cell
Cell: a = 13.952 Å, b = 13.696 Å, c = 13.732 Å, β = 96.37 °
Cr: neighbours 4 O at 1.59–1.85 Å
P: neighbours 4 C at 1.79 Å
H: neighbours 1 C at 1.09 Å
C: neighbours 2 to 3 H at 1.09 Å, 1 C at 1.52 Å, 0 to 1 P at 1.79 Å
O: neighbours 1 to 2 Cr at 1.59–1.85 Å
Volume 652.0 Å³ per formula unit, formation energy -33.75 eV per formula unit

---

MnMoO4
Space group P2/c (No. 13), 12 atoms in the conventional cell
Cell: a = 4.797 Å, b = 5.733 Å, c = 4.941 Å, β = 90.64 °
Mn ×2 at 0.5000 0.8102 0.7500; neighbours 6 O at 2.07–2.28 Å
Mo ×2 at 0.0000 0.6862 0.2500; neighbours 6 O at 1.77–2.17 Å
O ×4 at 0.2126 0.6023 0.9457; neighbours 2 Mo at 1.89–2.17 Å, 1 Mn at 2.07 Å
O ×4 at 0.2510 0.1232 0.8961; neighbours 1 Mo at 1.77 Å, 2 Mn at 2.14–2.28 Å
Volume 67.9 Å³ per formula unit, formation energy -12.70 eV per formula unit

---

RbLa2Ti2TaO10
Space group P4mm (No. 99), 16 atoms in the conventional cell
Cell: a = 3.841 Å, c = 15.171 Å
Rb ×1 at 0.0000 0.0000 0.5114; neighbours 8 O at 3.02–3.19 Å
La ×1 at 0.0000 0.0000 0.8444; neighbours 12 O at 2.43–3.14 Å
La ×1 at 0.0000 0.0000 0.1309; neighbours 12 O at 2.66–2.72 Å
Ta ×1 at 0.5000 0.5000 0.2842; neighbours 6 O at 1.77–2.32 Å
Ti ×1 at 0.5000 0.5000 0.9980; neighbours 6 O at 1.83–2.02 Å
Ti ×1 at 0.5000 0.5000 0.7090; neighbours 6 O at 1.68–2.55 Å
O ×1 at 0.5000 0.5000 0.8771; neighbours 2 Ti at 1.83–2.55 Å, 4 La at 2.76 Å
O ×1 at 0.5000 0.5000 0.1313; neighbours 1 Ti at 2.02 Å, 1 Ta at 2.32 Å, 4 La at 2.72 Å
O ×2 at 0.0000 0.5000 0.7462; neighbours 2 Ti at 2.00 Å, 2 La at 2.43 Å
O ×2 at 0.0000 0.5000 0.2524; neighbours 2 Ta at 1.98 Å, 2 La at 2.66 Å
O ×1 at 0.5000 0.5000 0.5984; neighbours 1 Ti at 1.68 Å, 4 Rb at 3.02 Å
O ×1 at 0.5000 0.5000 0.4009; neighbours 1 Ta at 1.77 Å, 4 Rb at 3.19 Å
O ×2 at 0.0000 0.5000 0.0085; neighbours 2 Ti at 1.93 Å, 4 La at 2.67–3.14 Å
Volume 223.9 Å³ per formula unit, formation energy -54.15 eV per formula unit

---

Ca3Sn2O7
Space group Cmc2_1 (No. 36), 48 atoms in the conventional cell
Cell: a = 19.594 Å, b = 5.535 Å, c = 5.687 Å
Ca ×4 at 0.0000 0.7624 0.3044; neighbours 8 O at 2.33–2.76 Å
Ca ×8 at 0.1911 0.7578 0.1938; neighbours 6 O at 2.26–2.60 Å
Sn ×8 at 0.3999 0.7509 0.2499; neighbours 6 O at 2.03–2.07 Å
O ×8 at 0.2000 0.1626 0.2848; neighbours 1 Sn at 2.03 Å, 3 Ca at 2.26–2.37 Å
O ×8 at 0.1201 0.4487 0.9528; neighbours 2 Sn at 2.05 Å, 3 Ca at 2.33–2.76 Å
O ×8 at 0.0787 0.9481 0.0498; neighbours 2 Sn at 2.07 Å, 3 Ca at 2.35–2.63 Å
O ×4 at 0.0000 0.3512 0.2134; neighbours 2 Sn at 2.05 Å, 2 Ca at 2.33–2.41 Å
Volume 154.2 Å³ per formula unit, formation energy -32.60 eV per formula unit

---

LiLaMo2O8
Space group Pbca (No. 61), 96 atoms in the conventional cell
Cell: a = 9.882 Å, b = 13.498 Å, c = 10.031 Å
Li ×8 at 0.0721 0.0213 0.2315; neighbours 5 O at 1.96–2.36 Å
La ×8 at 0.1203 0.1231 0.5455; neighbours 9 O at 2.42–2.76 Å
Mo ×8 at 0.3654 0.2025 0.2636; neighbours 4 O at 1.75–1.77 Å
Mo ×8 at 0.7122 0.0816 0.5804; neighbours 4 O at 1.74–1.82 Å
O ×8 at 0.2951 0.3109 0.1927; neighbours 1 Mo at 1.77 Å, 1 La at 2.44 Å
O ×8 at 0.4807 0.2382 0.3867; neighbours 1 Mo at 1.75 Å, 1 La at 2.42 Å
O ×8 at 0.2432 0.1195 0.3293; neighbours 1 Mo at 1.77 Å, 1 Li at 2.36 Å, 1 La at 2.49 Å
O ×8 at 0.4603 0.1336 0.1473; neighbours 1 Mo at 1.76 Å, 1 Li at 2.24 Å, 1 La at 2.50 Å
O ×8 at 0.6665 0.0090 0.4417; neighbours 1 Mo at 1.76 Å, 1 Li at 1.98 Å, 1 La at 2.76 Å
O ×8 at 0.7031 0.2056 0.5352; neighbours 1 Mo at 1.74 Å, 1 La at 2.58 Å
O ×8 at 0.8883 0.0453 0.5991; neighbours 1 Mo at 1.82 Å, 1 Li at 1.96 Å, 2 La at 2.58–2.70 Å
O ×8 at 0.5997 0.0588 0.7153; neighbours 1 Mo at 1.78 Å, 1 Li at 2.02 Å, 1 La at 2.56 Å
Volume 167.3 Å³ per formula unit, formation energy -30.48 eV per formula unit

---

Eu3NbO6
Space group P2_1/c (No. 14), 20 atoms in the conventional cell
Cell: a = 5.789 Å, b = 5.922 Å, c = 10.050 Å, β = 124.87 °
Eu ×4 at 0.2393 0.4559 0.7509; neighbours 8 O at 2.47–2.96 Å
Eu ×2 at 0.5000 0.5000 0.5000; neighbours 6 O at 2.28 Å
Nb ×2 at 0.0000 0.5000 0.0000; neighbours 6 O at 1.99 Å
O ×4 at 0.3248 0.0327 0.7312; neighbours 1 Nb at 1.99 Å, 3 Eu at 2.29–2.58 Å
O ×4 at 0.7713 0.1905 0.5468; neighbours 1 Nb at 1.99 Å, 4 Eu at 2.28–2.93 Å
O ×4 at 0.1331 0.2249 0.9464; neighbours 1 Nb at 2.00 Å, 4 Eu at 2.29–2.96 Å
Volume 141.3 Å³ per formula unit, formation energy -32.87 eV per formula unit